## Crystal structure (computed, ±0.007 eV per atom)

### K
Space group I-43m (No. 217), 58 atoms in the conventional cell
Cell: a = 16.014 Å
K ×2 at 0.5000 0.5000 0.5000; neighbours 16 K at 4.98 Å
K ×8 at 0.6795 0.3205 0.3205; neighbours 10 K at 4.50–4.98 Å
K ×24 at 0.7170 0.0926 0.0926; neighbours 11 K at 4.19–4.99 Å
K ×24 at 0.4543 0.1382 0.1382; neighbours 12 K at 4.33–4.87 Å
Volume 70.8 Å³ per formula unit, formation energy 0.02 eV per formula unit